Relaxed crystal structures (calculated, ±5 kJ/mol per atom)

Ba5V4Cl2O14
Space group Pmmn (No. 59), 100 atoms in the conventional cell, origin choice 2
Cell: a = 11.483 Å, b = 15.124 Å, c = 9.951 Å
Ba ×8 at 0.0245 0.5425 0.8213; neighbours 9 O at 2.67–3.26 Å, 1 Cl at 3.15 Å
Ba ×4 at 0.7500 0.0456 0.6369; neighbours 9 O at 2.64–3.15 Å, 1 Cl at 3.10 Å
Ba ×2 at 0.2500 0.2500 0.3548; neighbours 9 O at 2.88–3.42 Å, 3 Cl at 3.24–3.47 Å
Ba ×4 at 0.0143 0.2500 0.8337; neighbours 9 O at 2.88–3.32 Å, 3 Cl at 3.11–3.52 Å
Ba ×2 at 0.7500 0.2500 0.3250; neighbours 9 O at 2.76–3.63 Å, 3 Cl at 3.23–3.28 Å
V ×4 at 0.2500 0.1310 0.0184; neighbours 4 O at 1.68–1.80 Å
V ×8 at 0.0026 0.1332 0.5015; neighbours 4 O at 1.68–1.79 Å
V ×4 at 0.2500 0.6321 0.0164; neighbours 4 O at 1.68–1.79 Å
Cl ×2 at 0.7500 0.2500 0.6549; neighbours 5 Ba at 3.10–3.52 Å
Cl ×2 at 0.2500 0.2500 0.6803; neighbours 3 Ba at 3.11–3.24 Å
Cl ×4 at 0.5041 0.2500 0.1664; neighbours 5 Ba at 3.15–3.47 Å
O ×2 at 0.2500 0.2500 0.0113; neighbours 2 V at 1.80 Å, 3 Ba at 3.23–3.42 Å
O ×8 at 0.1249 0.0955 0.9458; neighbours 1 V at 1.70 Å, 3 Ba at 2.69–2.99 Å
O ×4 at 0.2500 0.0984 0.1795; neighbours 1 V at 1.68 Å, 4 Ba at 2.84–3.26 Å
O ×8 at 0.9886 0.0959 0.6604; neighbours 1 V at 1.69 Å, 3 Ba at 2.67–2.91 Å
O ×8 at 0.8790 0.1091 0.4180; neighbours 1 V at 1.68 Å, 3 Ba at 2.76–2.81 Å
O ×8 at 0.1131 0.0907 0.4122; neighbours 1 V at 1.68 Å, 3 Ba at 2.64–2.93 Å
O ×4 at 0.0252 0.2500 0.5052; neighbours 2 V at 1.79 Å, 3 Ba at 2.98–3.63 Å
O ×8 at 0.1286 0.5916 0.0885; neighbours 1 V at 1.68 Å, 4 Ba at 2.83–3.15 Å
O ×4 at 0.2500 0.6053 0.8516; neighbours 1 V at 1.69 Å, 3 Ba at 2.77–2.81 Å
O ×2 at 0.2500 0.7500 0.0311; neighbours 2 V at 1.79 Å, 3 Ba at 3.32–3.54 Å
Volume 432.0 Å³ per formula unit, formation energy -7199 kJ/mol

Ni3OF5
Space group P1 (No. 1), 18 atoms in the conventional cell
Cell: a = 4.619 Å, b = 5.534 Å, c = 7.648 Å, α = 86.28 °, β = 89.26 °, γ = 89.00 °
Ni ×1 at 0.5107 0.4938 0.9979; neighbours 1 O at 1.90 Å, 5 F at 2.00–2.02 Å
Ni ×1 at 0.4981 0.1665 0.3333; neighbours 6 F at 1.96–2.00 Å
Ni ×1 at 0.5121 0.8257 0.6618; neighbours 1 O at 1.88 Å, 5 F at 2.00 Å
Ni ×1 at 0.9936 0.6667 0.3394; neighbours 1 O at 1.93 Å, 5 F at 1.99–2.04 Å
Ni ×1 at 0.9839 0.3432 0.6728; neighbours 2 O at 1.92 Å, 4 F at 2.00–2.06 Å
Ni ×1 at 0.9966 0.0072 0.9965; neighbours 1 O at 1.93 Å, 5 F at 2.00–2.03 Å
O ×1 at 0.8027 0.6319 0.5655; neighbours 3 Ni at 1.88–1.93 Å
O ×1 at 0.8035 0.2974 0.8999; neighbours 3 Ni at 1.90–1.93 Å
F ×1 at 0.8037 0.9651 0.2314; neighbours 3 Ni at 1.97–2.00 Å
F ×1 at 0.6960 0.7987 0.8988; neighbours 3 Ni at 2.00 Å
F ×1 at 0.6951 0.4649 0.2336; neighbours 3 Ni at 2.00 Å
F ×1 at 0.6991 0.1305 0.5644; neighbours 3 Ni at 2.00 Å
F ×1 at 0.3042 0.8678 0.4331; neighbours 3 Ni at 2.00 Å
F ×1 at 0.3028 0.5359 0.7685; neighbours 3 Ni at 2.01 Å
F ×1 at 0.3027 0.2023 0.1013; neighbours 3 Ni at 2.00 Å
F ×1 at 0.2029 0.0340 0.7634; neighbours 3 Ni at 2.00–2.06 Å
F ×1 at 0.1975 0.3679 0.4377; neighbours 3 Ni at 1.96–2.04 Å
F ×1 at 0.1949 0.7006 0.1006; neighbours 3 Ni at 2.02–2.04 Å
Volume 97.5 Å³ per formula unit, formation energy -1686 kJ/mol

ScBO3
Space group R-3c (No. 167), 30 atoms in the conventional cell
Cell: a = 4.748 Å, c = 15.239 Å
Sc ×6 at 0.3333 0.6667 0.1667; neighbours 6 O at 2.12 Å
B ×6 at 0.6667 0.3333 0.0833; neighbours 3 O at 1.38 Å
O ×18 at 0.6667 0.6232 0.0833; neighbours 1 B at 1.38 Å, 2 Sc at 2.12 Å
Volume 49.6 Å³ per formula unit, formation energy -1648 kJ/mol

Mg6CeW
Space group Amm2 (No. 38), 16 atoms in the conventional cell
Cell: a = 4.921 Å, b = 6.259 Å, c = 11.390 Å
Ce ×2 at 0.0000 0.5000 0.2980; neighbours 2 W at 2.74 Å, 14 Mg at 3.02–4.21 Å, 2 Ce at 4.92 Å
Mg ×4 at 0.0000 0.7463 0.0704; neighbours 8 Mg at 2.95–3.41 Å, 2 Ce at 3.02–3.48 Å, 2 W at 3.22 Å
Mg ×2 at 0.0000 0.0000 0.3356; neighbours 10 Mg at 3.05–3.41 Å, 2 Ce at 3.16 Å
Mg ×4 at 0.5000 0.2487 0.4281; neighbours 8 Mg at 2.95–3.26 Å, 2 W at 3.11–3.39 Å, 2 Ce at 3.27 Å
Mg ×2 at 0.5000 0.0000 0.1767; neighbours 10 Mg at 3.05–3.26 Å, 2 W at 3.13 Å, 4 Ce at 4.21 Å
W ×2 at 0.5000 0.5000 0.1926; neighbours 2 Ce at 2.74 Å, 10 Mg at 3.11–3.39 Å
Volume 175.4 Å³ per formula unit, formation energy 228 kJ/mol

TlTe
Space group I4/mcm (No. 140), 32 atoms in the conventional cell
Cell: a = 12.822 Å, c = 6.101 Å
Tl ×16 at 0.2295 0.9217 0.5000; neighbours 6 Te at 3.39–3.52 Å, 1 Tl at 3.49 Å
Te ×4 at 0.0000 0.0000 0.2500; neighbours 2 Te at 3.05 Å, 8 Tl at 3.46 Å
Te ×4 at 0.5000 0.0000 0.0000; neighbours 4 Te at 3.00–3.05 Å
Te ×8 at 0.6653 0.1653 0.0000; neighbours 1 Te at 3.00 Å, 8 Tl at 3.39–3.52 Å
Volume 62.7 Å³ per formula unit, formation energy -41 kJ/mol

Eu3Sb
Space group P6_3/mmc (No. 194), 8 atoms in the conventional cell
Cell: a = 7.206 Å, c = 5.820 Å
Eu ×6 at 0.3478 0.1739 0.7500; neighbours 8 Eu at 3.45–3.76 Å, 4 Sb at 3.53–3.60 Å
Sb ×2 at 0.6667 0.3333 0.2500; neighbours 12 Eu at 3.53–3.60 Å
Volume 130.9 Å³ per formula unit, formation energy -252 kJ/mol